# Crystal structure (calculated, ±0.03 eV/atom)

### Li3Mn2TiO6
Space group P-1 (No. 2), 24 atoms in the conventional cell
Cell: a = 5.876 Å, b = 6.528 Å, c = 6.826 Å, α = 73.90 °, β = 77.65 °, γ = 63.62 °
Li ×1; neighbours 6 O at 2.15–2.20 Å
Li ×1; neighbours 6 O at 2.14–2.18 Å
Li ×2; neighbours 6 O at 1.97–2.47 Å
Li ×2; neighbours 6 O at 2.05–2.45 Å
Ti ×2; neighbours 6 O at 1.95–2.00 Å
Mn ×2; neighbours 6 O at 1.91–2.23 Å
Mn ×2; neighbours 6 O at 2.10–2.31 Å
O ×2; neighbours 1 Ti at 1.95 Å, 2 Mn at 2.00–2.13 Å, 3 Li at 2.07–2.47 Å
O ×2; neighbours 1 Ti at 1.98 Å, 2 Mn at 1.99–2.13 Å, 3 Li at 2.05–2.45 Å
O ×2; neighbours 3 Mn at 1.91–2.21 Å, 3 Li at 1.97–2.16 Å
O ×2; neighbours 3 Mn at 1.92–2.14 Å, 3 Li at 1.99–2.24 Å
O ×2; neighbours 2 Ti at 1.95–1.98 Å, 3 Li at 2.06–2.20 Å, 1 Mn at 2.31 Å
O ×2; neighbours 2 Ti at 1.96–2.00 Å, 3 Li at 2.05–2.18 Å, 1 Mn at 2.23 Å
Volume 112.1 Å³ per formula unit, formation energy -2.460 eV/atom